# Relaxed crystal structure (calculated, ±0.7 kcal/mol per atom)

### CrP2O7
Space group P2_1/c (No. 14), 40 atoms in the conventional cell
Cell: a = 8.274 Å, b = 4.852 Å, c = 13.329 Å, β = 114.90 °
Cr ×4 at 0.7598 0.2507 0.0178; neighbours 6 O at 1.84–1.92 Å
P ×4 at 0.8215 0.7447 0.8831; neighbours 4 O at 1.51–1.58 Å
P ×4 at 0.6627 0.7470 0.6321; neighbours 4 O at 1.51–1.57 Å
O ×4 at 0.5284 0.1513 0.4282; neighbours 1 P at 1.52 Å, 1 Cr at 1.84 Å
O ×4 at 0.6871 0.4446 0.6148; neighbours 1 P at 1.51 Å, 1 Cr at 1.89 Å
O ×4 at 0.3056 0.2736 0.7436; neighbours 2 P at 1.57 Å
O ×4 at 0.7898 0.5655 0.1096; neighbours 1 P at 1.51 Å, 1 Cr at 1.91 Å
O ×4 at 0.7299 0.5745 0.4356; neighbours 1 P at 1.51 Å, 1 Cr at 1.88 Å
O ×4 at 0.1723 0.5541 0.0836; neighbours 1 P at 1.51 Å, 1 Cr at 1.92 Å
O ×4 at 0.9972 0.3506 0.6028; neighbours 1 P at 1.52 Å, 1 Cr at 1.87 Å
Volume 121.3 Å³ per formula unit, formation energy −524 kcal/mol